## Crystal structure (calculated, from a machine-learned potential, ±0.05 eV/atom)

Li2FeH16P4O20
Space group P2_1/c (No. 14), 86 atoms in the conventional cell
Cell: a = 6.992 Å, b = 10.473 Å, c = 11.820 Å, β = 115.42 °
Li ×4 at 0.1999 0.3436 0.4434
Fe ×2 at 0.5000 0.0000 0.5000
P ×4 at 0.0408 0.0494 0.2775
P ×4 at 0.6757 0.2361 0.9100
H ×4 at 0.1339 0.7205 0.2234
H ×4 at 0.9081 0.4238 0.0688
H ×4 at 0.8956 0.1027 0.0453
H ×4 at 0.7553 0.5947 0.9030
H ×4 at 0.6840 0.9521 0.8238
H ×4 at 0.4832 0.5601 0.5984
H ×4 at 0.4560 0.1701 0.6506
H ×4 at 0.4876 0.3677 0.6717
O ×4 at 0.2724 0.0277 0.3144
O ×4 at 0.0279 0.4759 0.1292
O ×4 at 0.8882 0.1591 0.9739
O ×4 at 0.9844 0.6968 0.2027
O ×4 at 0.1074 0.5119 0.3538
O ×4 at 0.6386 0.2546 0.7757
O ×4 at 0.5039 0.6512 0.5812
O ×4 at 0.6230 0.9270 0.8812
O ×4 at 0.6534 0.6352 0.9273
O ×4 at 0.6893 0.3566 0.9818
Volume 390.9 Å³ per formula unit, formation energy -1.722 eV/atom

* * *

## Crystal structures

Cs3Bi2Br9
Space group P-3m1 (No. 164), 14 atoms in the conventional cell
Cell: a = 7.841 Å, c = 9.726 Å
Cs ×2 at 0.3333 0.6667 0.8333
Cs ×1 at 0.0000 0.0000 0.5000
Bi ×2 at 0.3333 0.6667 0.3052
Br ×6 at 0.1640 0.3280 0.1573
Br ×3 at 0.5000 0.5000 0.5000
Volume 517.9 Å³ per formula unit, formation energy -1.351 eV/atom
Same arrangement of atoms: Cs3Bi2Cl9, Cs3Sb2Cl9, Cs3Sb2Br9, Cs3Fe2Cl9

MnRhGe
Space group Ima2 (No. 46), 36 atoms in the conventional cell
Cell: a = 7.156 Å, b = 11.202 Å, c = 6.537 Å
Mn ×4 at 0.7500 0.8065 0.2027
Mn ×4 at 0.2500 0.7160 0.7223
Mn ×4 at 0.2500 0.5076 0.0945
Ge ×4 at 0.2500 0.5249 0.5001
Ge ×8 at 0.5052 0.6671 0.0035
Rh ×4 at 0.0000 0.0000 0.2588
Rh ×8 at 0.9701 0.6280 0.3717
Volume 43.7 Å³ per formula unit, formation energy -0.495 eV/atom

Er4Ir
Space group I4_1/a (No. 88), 20 atoms in the conventional cell, origin choice 2
Cell: a = 6.310 Å, c = 13.561 Å
Er ×16 at 0.7323 0.4035 0.0466
Ir ×4 at 0.0000 0.2500 0.6250
Volume 135.0 Å³ per formula unit, formation energy -0.391 eV/atom

ZnBiVO5
Space group Pbca (No. 61), 64 atoms in the conventional cell
Cell: a = 5.462 Å, b = 15.099 Å, c = 10.654 Å
V ×8 at 0.4309 0.0872 0.3797
Zn ×8 at 0.9253 0.9599 0.3606
Bi ×8 at 0.5451 0.7344 0.8502
O ×8 at 0.3099 0.1747 0.2878
O ×8 at 0.8216 0.5483 0.0417
O ×8 at 0.8774 0.6657 0.8003
O ×8 at 0.0874 0.0051 0.2022
O ×8 at 0.6242 0.3696 0.9826
Volume 109.8 Å³ per formula unit, formation energy -1.886 eV/atom

Sm3Ho
Space group P6_3/mmc (No. 194), 8 atoms in the conventional cell
Cell: a = 7.170 Å, c = 5.737 Å
Sm ×6 at 0.1677 0.3354 0.2500
Ho ×2 at 0.3333 0.6667 0.7500
Volume 127.7 Å³ per formula unit, formation energy 0.008 eV/atom
Same arrangement of atoms: AgSn3, MgEr3, ReIr3, Au3Cd

Li2MgGe
Space group Fm-3m (No. 225), 16 atoms in the conventional cell
Cell: a = 6.285 Å
Li ×8 at 0.2500 0.7500 0.2500
Mg ×4 at 0.0000 0.5000 0.0000
Ge ×4 at 0.0000 0.5000 0.5000
Volume 62.1 Å³ per formula unit, formation energy -0.292 eV/atom
Same arrangement of atoms: Mn2NiGa, ScAg2Cd, Ho2OsPd, Ni2CuSb